Relaxed crystal structure (calculated, ±0.03 eV per atom)

Ba2V2Te2O11
Space group P2_1/m (No. 11), 34 atoms in the conventional cell
Cell: a = 7.478 Å, b = 7.622 Å, c = 9.514 Å, β = 93.22 °
Ba ×2 at 0.6288 0.7500 0.5716; neighbours 9 O at 2.68–3.48 Å
Ba ×2 at 0.3747 0.7500 0.1414; neighbours 10 O at 2.72–3.04 Å
V ×2 at 0.1814 0.2500 0.0150; neighbours 4 O at 1.64–1.81 Å
V ×2 at 0.1119 0.7500 0.4231; neighbours 4 O at 1.67–1.82 Å
Te ×4 at 0.2110 0.5362 0.7620; neighbours 4 O at 1.83–2.18 Å
O ×2 at 0.3043 0.7500 0.8541; neighbours 2 Te at 1.96 Å, 1 Ba at 2.76 Å
O ×4 at 0.4187 0.4781 0.6794; neighbours 1 Te at 1.83 Å, 3 Ba at 2.83–2.96 Å
O ×2 at 0.1689 0.7500 0.6112; neighbours 1 V at 1.82 Å, 2 Te at 2.18 Å, 1 Ba at 3.48 Å
O ×4 at 0.3050 0.4342 0.9509; neighbours 1 V at 1.81 Å, 1 Te at 2.05 Å, 2 Ba at 2.95–3.04 Å
O ×2 at 0.9824 0.2500 0.9322; neighbours 1 V at 1.64 Å, 1 Ba at 2.72 Å
O ×2 at 0.1660 0.2500 0.1869; neighbours 1 V at 1.65 Å, 1 Ba at 2.69 Å
O ×4 at 0.2041 0.5732 0.3538; neighbours 1 V at 1.67 Å, 2 Ba at 2.80–2.83 Å
O ×2 at 0.8843 0.7500 0.3849; neighbours 1 V at 1.72 Å, 1 Ba at 2.68 Å
Volume 270.7 Å³ per formula unit, formation energy −39.50 eV per formula unit